Crystal structures (calculated, ±0.7 kcal/mol per atom)

### Li3Mn3SiO8
Space group P2/m (No. 10), 15 atoms in the conventional cell
Cell: a = 5.158 Å, b = 5.543 Å, c = 5.218 Å, β = 112.12 °
Li ×1 at 0.5000 0.5000 0.5000; neighbours 6 O at 2.07–2.22 Å
Li ×2 at 0.5000 0.7592 0.0000; neighbours 6 O at 2.08–2.15 Å
Mn ×1 at 0.0000 0.5000 0.0000; neighbours 6 O at 1.91–2.25 Å
Mn ×2 at 0.0000 0.7511 0.5000; neighbours 6 O at 1.91–2.23 Å, 2 Mn at 2.76–2.78 Å
Si ×1 at 0.0000 0.0000 0.0000; neighbours 6 O at 1.79–1.83 Å
O ×2 at 0.8092 0.0000 0.2335; neighbours 1 Si at 1.83 Å, 2 Mn at 1.94 Å, 2 Li at 2.08 Å
O ×2 at 0.7650 0.5000 0.2855; neighbours 3 Mn at 1.91–2.25 Å, 3 Li at 2.07–2.15 Å
O ×4 at 0.2191 0.7640 0.2035; neighbours 1 Si at 1.79 Å, 2 Mn at 1.91–2.23 Å, 2 Li at 2.09–2.22 Å
Volume 138.2 Å³ per formula unit, formation energy -807 kcal/mol

### Li2MnSiO4
Space group P2_1/c (No. 14), 32 atoms in the conventional cell
Cell: a = 5.048 Å, b = 10.866 Å, c = 7.980 Å, β = 128.10 °
Li ×4 at 0.3075 0.6602 0.4975; neighbours 4 O at 1.92–2.01 Å
Li ×4 at 0.5389 0.4269 0.7397; neighbours 4 O at 1.91–2.10 Å
Mn ×4 at 0.7965 0.8337 0.4931; neighbours 4 O at 2.02–2.09 Å
Si ×4 at 0.9426 0.0860 0.7536; neighbours 4 O at 1.63–1.64 Å
O ×4 at 0.8209 0.1610 0.5378; neighbours 1 Si at 1.64 Å, 2 Li at 2.01–2.10 Å, 1 Mn at 2.09 Å
O ×4 at 0.7358 0.6561 0.5359; neighbours 1 Si at 1.63 Å, 2 Li at 1.95–1.99 Å, 1 Mn at 2.02 Å
O ×4 at 0.9462 0.4461 0.7497; neighbours 1 Si at 1.63 Å, 2 Li at 1.94–2.02 Å, 1 Mn at 2.03 Å
O ×4 at 0.6270 0.0854 0.7616; neighbours 1 Si at 1.63 Å, 2 Li at 1.91 Å, 1 Mn at 2.03 Å
Volume 86.1 Å³ per formula unit, formation energy -495 kcal/mol